Mixtures of solids and their lowest-energy products at 0 K (calculated, from a machine-learned potential)

Na2S + La ⟶ 2 Na + LaS   −0.92 ± 0.14 eV
SnBr2 + Fe: no products of lower energy found